CuN2Br4O2 polymorphs (calculated, machine-learned potential, ±1.4 kcal/mol)

1) Pc, 206.5 Å³ per formula unit, energy above the lowest 8.1 kcal/mol
   Cu: 2 O at 1.91 Å, 2 Br at 2.33–2.71 Å
   Br: 0 to 1 Br at 2.33 Å, 0 to 1 Cu at 2.33–2.71 Å, 0 to 2 O at 1.72–1.76 Å
   N: 1 N at 1.10 Å
   O: 1 Br at 1.72–1.76 Å, 1 Cu at 1.91 Å
2) P-1, 217.0 Å³ per formula unit, energy above the lowest 0.0 kcal/mol
   Cu: 4 Br at 2.35 Å
   Br: 1 Cu at 2.35 Å, 2 Br at 2.78–2.87 Å
   N: 1 N at 1.10 Å
   O: 1 O at 1.21 Å

---

CuN2Cl4O2 polymorphs (±6 kJ/mol)

1) P2_1, 185.3 Å³ per formula unit, energy above the lowest 29.1 kJ/mol
   Cu: 2 O at 1.89 Å, 2 Cl at 2.14 Å
   N: 1 N at 1.10 Å
   Cl: 0 to 1 Cu at 2.14 Å, 0 to 1 O at 1.61 Å
   O: 1 Cl at 1.61 Å, 1 Cu at 1.89 Å
2) P-1, 174.6 Å³ per formula unit, energy above the lowest 644.7 kJ/mol
   Cu: 2 O at 1.85 Å, 2 Cl at 2.39 Å
   N: 1 Cl at 1.59 Å
   Cl: 0 to 1 O at 1.65 Å, 0 to 1 Cu at 2.39 Å, 0 to 1 N at 1.59 Å
   O: 1 Cl at 1.65 Å, 1 Cu at 1.85 Å
3) P1, 181.0 Å³ per formula unit, energy above the lowest 0.0 kJ/mol
   Cu: 2 O at 2.00–2.10 Å, 2 Cl at 2.17–2.19 Å
   N: 1 N at 1.10 Å
   Cl: 0 to 1 Cu at 2.17–2.19 Å, 0 to 1 O at 1.54–1.63 Å
   O: 1 Cl at 1.54–1.63 Å, 1 Cu at 2.00–2.10 Å

---

CuN2O6 polymorphs

a) Pbcn, 111.8 Å³ per formula unit, relative energy 1.5 kJ/mol
   Cu: 4 to 5 O at 1.94–2.32 Å
   N: 3 O at 1.20–1.30 Å
   O: 1 N at 1.20–1.30 Å, 0 to 2 Cu at 1.94–2.32 Å

b) Pmn2_1, 112.9 Å³ per formula unit, relative energy 0.0 kJ/mol
   Cu: 5 O at 1.95–2.33 Å
   N: 3 O at 1.21–1.27 Å
   O: 1 N at 1.21–1.27 Å, 0 to 1 Cu at 1.95–2.33 Å